Isostructural CaMg14G, G = Y, Zr, Nb, Mo and Cd, P-6m2 (No. 187) (computed, ±5 kJ/mol per atom)

CaMg14Y: a 6.612 Å; c 10.364 Å; G–Mg distance 3.21 Å; energy of formation 2 kJ/mol. CaMg14Zr: a 6.521 Å; c 10.267 Å; G–Mg distance 3.10 Å; energy of formation 56 kJ/mol. CaMg14Nb: a 6.452 Å; c 10.216 Å; G–Mg distance 3.02 Å; energy of formation 151 kJ/mol. CaMg14Mo: a 6.412 Å; c 10.178 Å; G–Mg distance 2.96 Å; energy of formation 209 kJ/mol. CaMg14Cd: a 6.464 Å; c 10.399 Å; G–Mg distance 3.11 Å; energy of formation 3 kJ/mol.